# Polymorphs of NiLaCrO6 (computed, ±1.4 kcal/mol)

A) Cm, 110.1 Å³ per formula unit, relative energy 5.0 kcal/mol
   La: 11 O at 2.45–2.80 Å
   Cr: 6 O at 1.62–2.06 Å
   Ni: 5 O at 1.81–1.94 Å
   O: 1 Cr at 1.62–2.06 Å, 0 to 1 Ni at 1.81–1.94 Å, 1 to 2 La at 2.45–2.80 Å

B) P1, 133.0 Å³ per formula unit, relative energy 0.0 kcal/mol
   La: 7 O at 2.35–2.74 Å
   Cr: 4 O at 1.63–1.69 Å
   Ni: 4 O at 1.73–1.91 Å
   O: 0 to 1 Ni at 1.73–1.91 Å, 0 to 2 La at 2.35–2.74 Å, 0 to 1 Cr at 1.63–1.69 Å

# Polymorphs of NiMn2N2 (±0.8 kcal/mol)

a) Cmmm, 59.8 Å³ per formula unit, energy above the lowest 16.0 kcal/mol; a = 5.625 Å, b = 7.674 Å, c = 2.772 Å
   Mn (0.250, 0.250, 0.000): 4 N at 1.98 Å, 4 Mn at 2.77–2.81 Å
   Ni (0.000, 0.500, 0.500): 2 N at 1.87 Å
   N (0.000, 0.257, 0.500): 1 Ni at 1.87 Å, 4 Mn at 1.98 Å
b) I4/mmm, 48.9 Å³ per formula unit, energy above the lowest 0.0 kcal/mol; a = 2.874 Å, c = 11.838 Å
   Mn (0.500, 0.500, 0.843): 5 N at 2.03–2.19 Å
   Ni (0.000, 0.000, 0.000): 2 N at 1.87 Å
   N (0.000, 0.000, 0.158): 1 Ni at 1.87 Å, 5 Mn at 2.03–2.19 Å